## Crystal structure (computed, ±1.2 kcal/mol per atom)

Lu2Ru3Si5
Space group P4/mnc (No. 128), 40 atoms in the conventional cell
Cell: a = 10.589 Å, c = 5.512 Å
Lu ×8 at 0.9267 0.2360 0.0000
Si ×8 at 0.6732 0.1732 0.7500
Si ×8 at 0.8192 0.4734 0.0000
Si ×4 at 0.5000 0.5000 0.7443
Ru ×8 at 0.6249 0.3556 0.0000
Ru ×4 at 0.5000 0.0000 0.7500
Volume 154.5 Å³ per formula unit, formation energy -186 kcal/mol
Same arrangement of atoms: Sm2Re3Si5, Nd2Re3Si5, Gd2Re3Si5, Ce2Re3Si5